## Relaxed crystal structures (computed, machine-learned potential, ±5 kJ/mol per atom)

MnCuAu2
Space group I-4m2 (No. 119), 8 atoms in the conventional cell
Cell: a = 3.872 Å, c = 8.093 Å
Mn ×2 at 0.5000 0.0000 0.2500
Cu ×2 at 0.0000 0.0000 0.0000
Au ×2 at 0.5000 0.5000 0.0000
Au ×2 at 0.0000 0.5000 0.2500
Volume 60.7 Å³ per formula unit, formation energy −76 kJ/mol

---

NiCuAu
Space group P3m1 (No. 156), 3 atoms in the conventional cell
Cell: a = 2.707 Å, c = 6.305 Å
Cu ×1 at 0.6667 0.3333 0.3481
Ni ×1 at 0.3333 0.6667 0.6535
Au ×1 at 0.0000 0.0000 0.9984
Volume 40.0 Å³ per formula unit, formation energy 25 kJ/mol

---

NiCuAu2
Space group I-4m2 (No. 119), 8 atoms in the conventional cell
Cell: a = 3.778 Å, c = 7.864 Å
Cu ×2 at 0.5000 0.0000 0.2500
Ni ×2 at 0.5000 0.5000 0.0000
Au ×2 at 0.0000 0.0000 0.0000
Au ×2 at 0.0000 0.5000 0.2500
Volume 56.1 Å³ per formula unit, formation energy −5 kJ/mol

---

PdCuAu2
Space group Cm (No. 8), 8 atoms in the conventional cell
Cell: a = 9.189 Å, b = 2.826 Å, c = 4.719 Å, β = 102.58 °
Cu ×2 at 0.8767 0.5000 0.2504
Pd ×2 at 0.1182 0.0000 0.4958
Au ×2 at 0.8732 0.0000 0.7432
Au ×2 at 0.1316 0.5000 0.0107
Volume 59.8 Å³ per formula unit, formation energy −40 kJ/mol

---

PdCu3Au4
Space group P4/mmm (No. 123), 8 atoms in the conventional cell
Cell: a = 2.823 Å, c = 14.566 Å
Cu ×2 at 0.5000 0.5000 0.2550
Cu ×1 at 0.5000 0.5000 0.5000
Pd ×1 at 0.5000 0.5000 0.0000
Au ×2 at 0.0000 0.0000 0.8655
Au ×2 at 0.0000 0.0000 0.3775
Volume 116.1 Å³ per formula unit, formation energy −84 kJ/mol

---

Pd2CuAu
Space group I4/mmm (No. 139), 8 atoms in the conventional cell
Cell: a = 3.848 Å, c = 7.777 Å
Cu ×2 at 0.0000 0.0000 0.0000
Pd ×4 at 0.5000 0.0000 0.2500
Au ×2 at 0.5000 0.5000 0.0000
Volume 57.6 Å³ per formula unit, formation energy −43 kJ/mol

---

PdCu2Au
Space group Fm-3m (No. 225), 16 atoms in the conventional cell
Cell: a = 6.006 Å
Cu ×8 at 0.2500 0.2500 0.2500
Pd ×4 at 0.0000 0.0000 0.5000
Au ×4 at 0.5000 0.0000 0.5000
Volume 54.2 Å³ per formula unit, formation energy −63 kJ/mol

---

ScCuAu2
Space group Fmmm (No. 69), 16 atoms in the conventional cell
Cell: a = 6.389 Å, b = 6.409 Å, c = 6.431 Å
Sc ×4 at 0.5000 0.5000 0.5000
Cu ×4 at 0.0000 0.5000 0.5000
Au ×8 at 0.7500 0.2500 0.7500
Volume 65.8 Å³ per formula unit, formation energy −193 kJ/mol